## Relaxed crystal structures (calculated, ±1.2 kcal/mol per atom)

### Dy2Fe12P7
Space group P-6 (No. 174), 21 atoms in the conventional cell
Cell: a = 8.983 Å, c = 3.632 Å
Dy ×1; neighbours 9 P at 2.85–3.71 Å, 12 Fe at 2.98–3.16 Å, 2 Dy at 3.63 Å
Dy ×1; neighbours 6 P at 2.82 Å, 12 Fe at 2.97–3.50 Å, 2 Dy at 3.63 Å
Fe ×3; neighbours 4 P at 2.24–2.30 Å, 5 Fe at 2.45–2.77 Å, 3 Dy at 2.97–3.16 Å
Fe ×3; neighbours 4 P at 2.14–2.28 Å, 7 Fe at 2.45–2.68 Å, 1 Dy at 3.06 Å
Fe ×3; neighbours 4 P at 2.26–2.30 Å, 5 Fe at 2.58–2.63 Å, 3 Dy at 2.98–3.08 Å
Fe ×3; neighbours 5 P at 2.30–2.54 Å, 9 Fe at 2.62–2.93 Å, 1 Dy at 3.50 Å
P ×3; neighbours 7 Fe at 2.20–2.54 Å, 3 Dy at 2.82–3.71 Å
P ×3; neighbours 7 Fe at 2.26–2.30 Å, 2 Dy at 2.85 Å
P ×1; neighbours 9 Fe at 2.14–2.48 Å
Volume 253.9 Å³ per formula unit, formation energy −324 kcal/mol
Same arrangement of atoms: Ho2Ni12As7, Dy2Ni12As7

### SnH20C6N2Cl6
Space group Pa-3 (No. 205), 140 atoms in the conventional cell
Cell: a = 11.935 Å
Sn ×4; neighbours 6 Cl at 2.43 Å
H ×24; neighbours 1 C at 1.09 Å
H ×24; neighbours 1 C at 1.09 Å
H ×24; neighbours 1 C at 1.09 Å
H ×8; neighbours 1 N at 1.02 Å
C ×24; neighbours 3 H at 1.09 Å, 1 N at 1.48 Å
N ×8; neighbours 1 H at 1.02 Å, 3 C at 1.48 Å
Cl ×24; neighbours 1 Sn at 2.43 Å
Volume 425.0 Å³ per formula unit, formation energy −364 kcal/mol
Same arrangement of atoms: C6H20Cl6N2Te